Crystal structures (computed, machine-learned potential, ±0.7 kcal/mol per atom)

NaNb2SiGe2P5O24
Space group P1 (No. 1), 105 atoms in the conventional cell
Cell: a = 8.396 Å, b = 8.405 Å, c = 21.690 Å, α = 89.90 °, β = 89.92 °, γ = 60.15 °
Na: neighbours 6 O at 2.35–2.70 Å
Nb: neighbours 6 O at 1.87–2.03 Å
Si: neighbours 4 O at 1.58–1.66 Å
Ge: neighbours 6 O at 1.77–1.91 Å
P: neighbours 4 O at 1.50–1.56 Å
O: neighbours 0 to 1 P at 1.50–1.56 Å, 0 to 1 Nb at 1.87–2.03 Å, 0 to 1 Si at 1.58–1.66 Å, 0 to 1 Ge at 1.77–1.91 Å, 0 to 1 Na at 2.35–2.70 Å
Volume 442.5 Å³ per formula unit, formation energy -2054 kcal/mol

Na2NbSi2GePO12
Space group Cc (No. 9), 76 atoms in the conventional cell
Cell: a = 15.012 Å, b = 8.630 Å, c = 8.808 Å, β = 125.09 °
Na ×4; neighbours 8 O at 2.26–2.95 Å
Na ×4; neighbours 6 O at 2.30–2.63 Å
Nb ×4; neighbours 6 O at 1.88–2.05 Å
Si ×4; neighbours 4 O at 1.61–1.63 Å
Si ×4; neighbours 4 O at 1.59–1.64 Å
Ge ×4; neighbours 6 O at 1.80–1.96 Å
P ×4; neighbours 4 O at 1.51–1.55 Å
O ×4; neighbours 1 P at 1.52 Å, 1 Ge at 1.96 Å
O ×4; neighbours 1 Si at 1.62 Å, 1 Ge at 1.86 Å, 2 Na at 2.48–2.77 Å
O ×4; neighbours 1 Si at 1.59 Å, 1 Ge at 1.80 Å
O ×4; neighbours 1 Si at 1.62 Å, 1 Nb at 1.92 Å, 1 Na at 2.43 Å
O ×4; neighbours 1 Si at 1.63 Å, 1 Nb at 1.88 Å
O ×4; neighbours 1 P at 1.54 Å, 1 Nb at 1.94 Å, 1 Na at 2.95 Å
O ×4; neighbours 1 Si at 1.62 Å, 1 Ge at 1.87 Å, 2 Na at 2.31–2.47 Å
O ×4; neighbours 1 Si at 1.61 Å, 1 Ge at 1.87 Å, 2 Na at 2.26–2.47 Å
O ×4; neighbours 1 P at 1.51 Å, 1 Ge at 1.96 Å, 1 Na at 2.30 Å
O ×4; neighbours 1 P at 1.55 Å, 1 Nb at 2.05 Å, 2 Na at 2.39–2.55 Å
O ×4; neighbours 1 Si at 1.61 Å, 1 Nb at 1.94 Å, 1 Na at 2.37 Å
O ×4; neighbours 1 Si at 1.64 Å, 1 Nb at 1.97 Å, 2 Na at 2.36–2.63 Å
Volume 233.4 Å³ per formula unit, formation energy -1160 kcal/mol

Na6Nb4Si9Ge4S3O48
Space group P1 (No. 1), 222 atoms in the conventional cell
Cell: a = 8.648 Å, b = 14.861 Å, c = 21.873 Å, α = 88.97 °, β = 89.56 °, γ = 89.98 °
Na: neighbours 6 to 8 O at 2.19–3.05 Å
Nb: neighbours 6 O at 1.83–2.26 Å
Si: neighbours 4 O at 1.58–1.67 Å
Ge: neighbours 4 to 6 O at 1.70–2.16 Å
S: neighbours 4 O at 1.44–1.51 Å
O: neighbours 0 to 1 Si at 1.58–1.67 Å, 0 to 1 Nb at 1.83–2.26 Å, 0 to 1 S at 1.44–1.51 Å, 0 to 2 Na at 2.19–3.05 Å, 0 to 1 Ge at 1.70–2.16 Å
Volume 936.8 Å³ per formula unit, formation energy -4271 kcal/mol

Na4Nb2Si5Ge2SO24
Space group P1 (No. 1), 114 atoms in the conventional cell
Cell: a = 8.641 Å, b = 8.656 Å, c = 21.880 Å, α = 89.80 °, β = 89.37 °, γ = 60.13 °
Na: neighbours 5 to 8 O at 2.26–2.91 Å
Nb: neighbours 6 O at 1.84–2.14 Å
Si: neighbours 4 O at 1.58–1.66 Å
Ge: neighbours 5 to 6 O at 1.74–2.00 Å
S: neighbours 4 O at 1.44–1.50 Å
O: neighbours 0 to 1 Si at 1.58–1.66 Å, 0 to 1 Ge at 1.74–2.00 Å, 0 to 3 Na at 2.26–2.91 Å, 0 to 1 Nb at 1.84–2.14 Å, 0 to 1 S at 1.44–1.50 Å
Volume 473.0 Å³ per formula unit, formation energy -2256 kcal/mol